Relaxed crystal structure (computed, from a machine-learned potential, ±3 kJ/mol per atom)

BeY2AlBO7
Space group P2_12_12_1 (No. 19), 48 atoms in the conventional cell
Cell: a = 7.723 Å, b = 7.768 Å, c = 9.102 Å
Y ×4 at 0.9039 0.7276 0.0977; neighbours 7 O at 2.16–3.18 Å
Y ×4 at 0.5276 0.1322 0.2131; neighbours 7 O at 2.14–2.55 Å
Be ×4 at 0.3638 0.3474 0.8397; neighbours 4 O at 1.57–1.70 Å
Al ×4 at 0.6820 0.4404 0.9852; neighbours 4 O at 1.73–1.80 Å
B ×4 at 0.7675 0.0192 0.9158; neighbours 3 O at 1.36–1.39 Å
O ×4 at 0.8162 0.1082 0.3382; neighbours 1 B at 1.38 Å, 1 Be at 1.70 Å, 3 Y at 2.42–3.18 Å
O ×4 at 0.3841 0.9714 0.0666; neighbours 1 Al at 1.77 Å, 2 Y at 2.14–2.16 Å
O ×4 at 0.7331 0.3057 0.1298; neighbours 1 Be at 1.58 Å, 1 Al at 1.73 Å, 1 Y at 2.22 Å
O ×4 at 0.5952 0.6362 0.0612; neighbours 1 Al at 1.80 Å, 3 Y at 2.26–2.51 Å
O ×4 at 0.0675 0.1506 0.1623; neighbours 1 Be at 1.57 Å, 1 Al at 1.76 Å, 1 Y at 2.28 Å
O ×4 at 0.2744 0.5042 0.9332; neighbours 1 B at 1.39 Å, 1 Be at 1.64 Å, 2 Y at 2.33–2.55 Å
O ×4 at 0.8678 0.1333 0.8413; neighbours 1 B at 1.36 Å, 2 Y at 2.26–2.50 Å
Volume 136.5 Å³ per formula unit, formation energy -3914 kJ/mol